Crystal structure (computed, ±1.2 kcal/mol per atom)

SrTiN2
Space group P4/nmm (No. 129), 8 atoms in the conventional cell, origin choice 2
Cell: a = 3.871 Å, c = 7.680 Å
Sr ×2 at 0.2500 0.2500 0.1635
Ti ×2 at 0.7500 0.7500 0.4132
N ×2 at 0.2500 0.2500 0.8247
N ×2 at 0.2500 0.7500 0.5000
Volume 57.5 Å³ per formula unit, formation energy -134 kcal/mol


Crystal structures (±0.05 eV per atom)

BaSrMg6
Space group Amm2 (No. 38), 16 atoms in the conventional cell
Cell: a = 5.173 Å, b = 6.904 Å, c = 14.076 Å
Ba ×2 at 0.5000 0.0000 0.2047; neighbours 12 Mg at 3.65–4.08 Å, 4 Sr at 4.51 Å, 2 Ba at 5.17 Å
Sr ×2 at 0.0000 0.5000 0.2970; neighbours 12 Mg at 3.63–4.06 Å, 4 Ba at 4.51 Å
Mg ×2 at 0.0000 0.5000 0.8887; neighbours 6 Mg at 3.05–3.26 Å, 2 Ba at 3.66 Å, 2 Sr at 3.69 Å
Mg ×4 at 0.0000 0.2339 0.0620; neighbours 6 Mg at 3.05–3.24 Å, 2 Ba at 3.65 Å, 2 Sr at 3.78–4.06 Å
Mg ×2 at 0.5000 0.5000 0.1097; neighbours 6 Mg at 3.05–3.24 Å, 2 Sr at 3.69 Å, 2 Ba at 3.70 Å
Mg ×4 at 0.5000 0.7684 0.9377; neighbours 6 Mg at 3.05–3.26 Å, 2 Sr at 3.63 Å, 2 Ba at 3.77–4.08 Å
Volume 251.4 Å³ per formula unit, formation energy -0.20 eV per formula unit

---

ZrSeS
Space group P3m1 (No. 156), 3 atoms in the conventional cell
Cell: a = 3.703 Å, c = 5.954 Å
Zr ×1 at 0.0000 0.0000 0.0125; neighbours 3 S at 2.55 Å, 3 Se at 2.68 Å
Se ×1 at 0.6667 0.3333 0.7403; neighbours 3 Zr at 2.68 Å
S ×1 at 0.3333 0.6667 0.2471; neighbours 3 Zr at 2.55 Å
Volume 70.7 Å³ per formula unit, formation energy -4.89 eV per formula unit

---

HfCrGa2
Space group Pnma (No. 62), 48 atoms in the conventional cell
Cell: a = 9.950 Å, b = 8.499 Å, c = 9.064 Å
Hf ×8 at 0.9529 0.4792 0.1671; neighbours 8 Ga at 2.80–2.97 Å, 4 Cr at 3.04–3.14 Å, 4 Hf at 3.19–3.90 Å
Hf ×4 at 0.6822 0.2500 0.1630; neighbours 7 Ga at 2.78–2.93 Å, 6 Cr at 3.09–3.27 Å, 4 Hf at 3.33–3.37 Å
Cr ×8 at 0.7566 0.5012 0.4232; neighbours 6 Ga at 2.44–2.66 Å, 1 Cr at 2.52 Å, 5 Hf at 3.04–3.27 Å
Cr ×4 at 0.5000 0.0000 0.0000; neighbours 6 Ga at 2.50–2.64 Å, 2 Cr at 2.52 Å, 4 Hf at 3.06–3.16 Å
Ga ×8 at 0.6826 0.9235 0.1760; neighbours 3 Cr at 2.44–2.50 Å, 3 Hf at 2.78–2.82 Å, 3 Ga at 2.85–2.97 Å
Ga ×4 at 0.3823 0.2500 0.5652; neighbours 2 Cr at 2.53 Å, 4 Ga at 2.58–2.96 Å, 5 Hf at 2.87–2.97 Å
Ga ×4 at 0.6293 0.2500 0.4805; neighbours 2 Cr at 2.54 Å, 4 Ga at 2.58–2.97 Å, 5 Hf at 2.93–2.97 Å
Ga ×4 at 0.0922 0.2500 0.6398; neighbours 4 Cr at 2.64–2.66 Å, 3 Hf at 2.89–2.93 Å, 2 Ga at 2.96–3.03 Å
Ga ×4 at 0.8984 0.2500 0.3814; neighbours 4 Cr at 2.59 Å, 4 Hf at 2.80–2.92 Å, 2 Ga at 2.82–3.03 Å
Volume 63.9 Å³ per formula unit, formation energy -1.51 eV per formula unit

---

MgMn2Ti2O6
Space group C2/m (No. 12), 22 atoms in the conventional cell
Cell: a = 12.603 Å, b = 3.078 Å, c = 6.027 Å, β = 105.72 °
Mg ×2 at 0.0000 0.0000 0.5000; neighbours 6 O at 2.02–2.09 Å
Ti ×4 at 0.1283 0.0000 0.9331; neighbours 7 O at 2.03–2.21 Å
Mn ×4 at 0.3390 0.0000 0.6108; neighbours 4 O at 1.90–2.14 Å, 2 Mn at 2.75 Å
O ×4 at 0.1036 0.5000 0.6662; neighbours 1 Mn at 1.99 Å, 2 Mg at 2.09 Å, 2 Ti at 2.19 Å
O ×4 at 0.2127 0.5000 0.1210; neighbours 1 Mn at 1.90 Å, 3 Ti at 2.03–2.12 Å
O ×4 at 0.4470 0.5000 0.7870; neighbours 1 Mg at 2.02 Å, 2 Mn at 2.14 Å, 2 Ti at 2.15–2.21 Å
Volume 112.5 Å³ per formula unit, formation energy -27.22 eV per formula unit